Relaxed crystal structures (computed, from a machine-learned potential, ±0.05 eV per atom)

LiVBO3
Space group P-6 (No. 174), 18 atoms in the conventional cell
Cell: a = 8.047 Å, c = 3.126 Å
Li ×3 at 0.6980 0.0699 0.5000; neighbours 4 O at 1.94–1.99 Å
V ×3 at 0.2942 0.9386 0.0000; neighbours 5 O at 2.07–2.16 Å
B ×1 at 0.0000 0.0000 0.5000; neighbours 3 O at 1.37 Å
B ×1 at 0.6667 0.3333 0.0000; neighbours 3 O at 1.38 Å
B ×1 at 0.3333 0.6667 0.5000; neighbours 3 O at 1.38 Å
O ×3 at 0.7659 0.2344 0.0000; neighbours 1 B at 1.38 Å, 2 Li at 1.94 Å, 1 V at 2.07 Å
O ×3 at 0.0887 0.1964 0.5000; neighbours 1 B at 1.37 Å, 1 Li at 1.99 Å, 2 V at 2.10 Å
O ×3 at 0.4307 0.8645 0.5000; neighbours 1 B at 1.38 Å, 1 Li at 1.95 Å, 2 V at 2.16 Å
Volume 58.4 Å³ per formula unit, formation energy -14.47 eV per formula unit
Same arrangement of atoms: LiCrBO3

Hf3N4
Space group I-43d (No. 220), 28 atoms in the conventional cell
Cell: a = 6.681 Å
Hf ×12 at 0.7500 0.3750 0.5000; neighbours 8 N at 2.21–2.43 Å
N ×16 at 0.5683 0.0683 0.4317; neighbours 6 Hf at 2.21–2.43 Å
Volume 74.5 Å³ per formula unit, formation energy -12.05 eV per formula unit
Same arrangement of atoms: Gd3S4, Dy3S4, Gd3Se4, Dy3Se4

K2PrI5
Space group Pnma (No. 62), 32 atoms in the conventional cell
Cell: a = 14.124 Å, b = 9.740 Å, c = 8.995 Å
K ×8 at 0.8275 0.0054 0.9367; neighbours 9 I at 3.53–4.27 Å
Pr ×4 at 0.9939 0.2500 0.4185; neighbours 7 I at 3.16–3.24 Å
I ×4 at 0.9951 0.2500 0.0621; neighbours 1 Pr at 3.21 Å, 4 K at 3.53 Å
I ×8 at 0.5768 0.4527 0.8274; neighbours 2 Pr at 3.17–3.24 Å, 3 K at 3.70–4.27 Å
I ×4 at 0.7115 0.2500 0.1619; neighbours 1 Pr at 3.16 Å, 4 K at 3.53–3.55 Å
I ×4 at 0.8141 0.2500 0.6275; neighbours 1 Pr at 3.16 Å, 4 K at 3.62–3.67 Å
Volume 309.3 Å³ per formula unit, formation energy -13.60 eV per formula unit

BaBi2Ta2O9
Space group I4/mmm (No. 139), 28 atoms in the conventional cell
Cell: a = 3.922 Å, c = 24.444 Å
Ba ×2 at 0.0000 0.0000 0.0000; neighbours 12 O at 2.77–2.80 Å
Ta ×4 at 0.5000 0.5000 0.9105; neighbours 6 O at 1.86–2.19 Å
Bi ×4 at 0.5000 0.5000 0.7011; neighbours 8 O at 2.30–2.91 Å
O ×8 at 0.0000 0.5000 0.5819; neighbours 2 Ta at 1.97 Å, 2 Ba at 2.80 Å
O ×4 at 0.5000 0.0000 0.7500; neighbours 4 Bi at 2.30 Å
O ×2 at 0.0000 0.0000 0.5000; neighbours 2 Ta at 2.19 Å, 4 Ba at 2.77 Å
O ×4 at 0.5000 0.5000 0.8344; neighbours 1 Ta at 1.86 Å, 4 Bi at 2.91 Å
Volume 188.0 Å³ per formula unit, formation energy -35.37 eV per formula unit
Same arrangement of atoms: SrBi2Ta2O9

RbErMo2O8
Space group C2/c (No. 15), 48 atoms in the conventional cell
Cell: a = 10.557 Å, b = 10.260 Å, c = 7.628 Å, β = 130.75 °
Rb ×4 at 0.5000 0.6938 0.7500; neighbours 12 O at 2.78–3.22 Å
Er ×4 at 0.5000 0.2692 0.7500; neighbours 8 O at 2.24–2.61 Å
Mo ×8 at 0.3049 0.9995 0.7623; neighbours 6 O at 1.74–2.40 Å
O ×8 at 0.3119 0.9221 0.5654; neighbours 2 Mo at 1.74–2.40 Å, 2 Rb at 2.78 Å
O ×8 at 0.7709 0.1590 0.8739; neighbours 1 Mo at 1.82 Å, 2 Er at 2.36–2.61 Å, 1 Rb at 3.14 Å
O ×8 at 0.5250 0.1087 0.9699; neighbours 2 Mo at 1.96–2.09 Å, 1 Er at 2.24 Å, 1 Rb at 3.08 Å
O ×8 at 0.1272 0.9237 0.6959; neighbours 1 Mo at 1.77 Å, 1 Er at 2.28 Å, 2 Rb at 2.98–3.22 Å
Volume 156.5 Å³ per formula unit, formation energy -30.86 eV per formula unit

Sc15Rh8In20
Space group Pm (No. 6), 86 atoms in the conventional cell
Cell: a = 7.668 Å, b = 6.789 Å, c = 33.404 Å, β = 96.57 °
Sc: neighbours 2 to 3 Rh at 2.69–3.06 Å, 8 In at 3.00–3.38 Å, 4 Sc at 3.39–3.81 Å
In: neighbours 0 to 3 Rh at 2.67–2.95 Å, 3 to 4 In at 2.84–3.46 Å, 6 Sc at 3.00–3.38 Å
Rh: neighbours 3 to 6 Sc at 2.69–3.06 Å, 3 to 6 In at 2.67–2.95 Å, 0 to 2 Rh at 3.34–3.45 Å
Volume 863.8 Å³ per formula unit, formation energy -29.72 eV per formula unit

Rb3Na3Sc2Mo6O24
Space group P2_1/c (No. 14), 152 atoms in the conventional cell
Cell: a = 12.484 Å, b = 10.743 Å, c = 18.496 Å, β = 90.50 °
Rb ×4 at 0.1621 0.2694 0.5382; neighbours 9 O at 2.85–3.25 Å
Rb ×4 at 0.8419 0.2135 0.5357; neighbours 10 O at 2.81–3.52 Å
Rb ×4 at 0.4997 0.2281 0.5680; neighbours 10 O at 2.83–3.66 Å
Na ×4 at 0.1664 0.9865 0.2447; neighbours 6 O at 2.23–2.56 Å
Na ×4 at 0.5027 0.0066 0.7470; neighbours 6 O at 2.33–2.70 Å
Na ×4 at 0.6657 0.0705 0.4040; neighbours 6 O at 2.28–2.39 Å
Sc ×4 at 0.9981 0.7401 0.2864; neighbours 6 O at 2.05–2.13 Å
Sc ×4 at 0.3413 0.4216 0.3993; neighbours 6 O at 2.07–2.14 Å
Mo ×4 at 0.3551 0.0850 0.4035; neighbours 4 O at 1.74–1.82 Å
Mo ×4 at 0.6360 0.4227 0.4177; neighbours 4 O at 1.73–1.80 Å
Mo ×4 at 0.3004 0.7066 0.2919; neighbours 4 O at 1.72–1.81 Å
Mo ×4 at 0.6987 0.7697 0.2858; neighbours 4 O at 1.73–1.81 Å
Mo ×4 at 0.9626 0.9438 0.1187; neighbours 4 O at 1.72–1.79 Å
Mo ×4 at 0.0247 0.5398 0.1217; neighbours 4 O at 1.73–1.81 Å
O ×4 at 0.0402 0.8865 0.0499; neighbours 1 Mo at 1.72 Å, 2 Rb at 2.86–3.25 Å
O ×4 at 0.9356 0.5916 0.0562; neighbours 1 Mo at 1.73 Å, 3 Rb at 2.85–3.52 Å
O ×4 at 0.3188 0.9791 0.4710; neighbours 1 Mo at 1.75 Å, 1 Na at 2.38 Å, 2 Rb at 2.88–3.26 Å
O ×4 at 0.6535 0.5329 0.4899; neighbours 1 Mo at 1.80 Å, 1 Sc at 2.11 Å, 2 Rb at 3.18–3.37 Å
O ×4 at 0.3538 0.2426 0.4399; neighbours 1 Mo at 1.82 Å, 1 Sc at 2.07 Å, 2 Rb at 2.98–3.03 Å
O ×4 at 0.6459 0.2740 0.4540; neighbours 1 Mo at 1.74 Å, 1 Na at 2.39 Å, 2 Rb at 2.84–2.94 Å
O ×4 at 0.9851 0.1071 0.1289; neighbours 1 Mo at 1.79 Å, 1 Sc at 2.13 Å, 2 Rb at 3.09–3.14 Å
O ×4 at 0.0149 0.3723 0.1308; neighbours 1 Mo at 1.81 Å, 1 Sc at 2.09 Å, 2 Rb at 2.92–2.95 Å
O ×4 at 0.8274 0.9136 0.0948; neighbours 1 Mo at 1.77 Å, 1 Sc at 2.11 Å, 1 Rb at 2.91 Å
O ×4 at 0.1517 0.5834 0.0957; neighbours 1 Mo at 1.73 Å, 1 Na at 2.28 Å, 1 Rb at 2.81 Å
O ×4 at 0.4855 0.0459 0.3774; neighbours 1 Mo at 1.75 Å, 2 Na at 2.31–2.37 Å, 1 Rb at 3.12 Å
O ×4 at 0.5039 0.4438 0.3792; neighbours 1 Mo at 1.80 Å, 1 Sc at 2.08 Å, 1 Na at 2.50 Å, 1 Rb at 3.66 Å
O ×4 at 0.9970 0.8718 0.2025; neighbours 1 Mo at 1.78 Å, 1 Sc at 2.10 Å, 1 Na at 2.56 Å
O ×4 at 0.9943 0.6028 0.2091; neighbours 1 Mo at 1.80 Å, 1 Sc at 2.05 Å, 1 Na at 2.52 Å
O ×4 at 0.3204 0.6141 0.3721; neighbours 1 Mo at 1.80 Å, 1 Sc at 2.14 Å, 2 Rb at 3.02–3.24 Å
O ×4 at 0.6852 0.8632 0.3618; neighbours 1 Mo at 1.74 Å, 1 Na at 2.37 Å, 2 Rb at 2.83–3.00 Å
O ×4 at 0.3890 0.8308 0.2969; neighbours 1 Mo at 1.73 Å, 1 Na at 2.36 Å, 1 Rb at 2.92 Å
O ×4 at 0.6021 0.6558 0.2975; neighbours 1 Mo at 1.73 Å, 1 Na at 2.33 Å, 1 Rb at 3.07 Å
O ×4 at 0.3320 0.6170 0.2178; neighbours 1 Mo at 1.72 Å, 2 Na at 2.31–2.56 Å
O ×4 at 0.6692 0.8634 0.2077; neighbours 1 Mo at 1.80 Å, 1 Sc at 2.08 Å, 1 Na at 2.70 Å
O ×4 at 0.1646 0.7664 0.2895; neighbours 1 Mo at 1.81 Å, 1 Sc at 2.10 Å, 1 Na at 2.51 Å, 1 Rb at 3.24 Å
O ×4 at 0.8332 0.7088 0.2926; neighbours 1 Mo at 1.81 Å, 1 Sc at 2.09 Å, 1 Na at 2.49 Å, 1 Rb at 3.14 Å
O ×4 at 0.2690 0.0769 0.3292; neighbours 1 Mo at 1.74 Å, 1 Na at 2.23 Å
O ×4 at 0.7353 0.4412 0.3541; neighbours 1 Mo at 1.73 Å, 1 Na at 2.26 Å
Volume 620.2 Å³ per formula unit, formation energy -91.23 eV per formula unit

MnFeP2O8
Space group P1 (No. 1), 36 atoms in the conventional cell
Cell: a = 8.306 Å, b = 8.333 Å, c = 8.466 Å, α = 119.30 °, β = 90.90 °, γ = 118.89 °
Mn ×1 at 0.9980 0.0035 0.0029; neighbours 6 O at 2.13–2.24 Å
Mn ×1 at 0.1405 0.7141 0.8563; neighbours 6 O at 1.82–1.95 Å
Mn ×1 at 0.4984 0.0005 0.5007; neighbours 6 O at 1.98–2.19 Å
Fe ×1 at 0.6424 0.7021 0.3479; neighbours 6 O at 1.91–2.17 Å
Fe ×1 at 0.8594 0.2896 0.1461; neighbours 6 O at 1.88–2.09 Å
Fe ×1 at 0.3574 0.2964 0.6493; neighbours 6 O at 1.88–2.12 Å
P ×1 at 0.9509 0.2141 0.4676; neighbours 4 O at 1.50–1.57 Å
P ×1 at 0.5351 0.7951 0.7461; neighbours 4 O at 1.50–1.57 Å
P ×1 at 0.2515 0.4997 0.0407; neighbours 4 O at 1.50–1.54 Å
P ×1 at 0.7541 0.5048 0.9564; neighbours 4 O at 1.50–1.56 Å
P ×1 at 0.4585 0.1929 0.2456; neighbours 4 O at 1.49–1.56 Å
P ×1 at 0.0521 0.7886 0.5412; neighbours 4 O at 1.49–1.57 Å
O ×1 at 0.4919 0.5675 0.6671; neighbours 1 P at 1.50 Å, 1 Fe at 1.90 Å
O ×1 at 0.3251 0.3878 0.8914; neighbours 1 P at 1.50 Å, 1 Fe at 1.88 Å
O ×1 at 0.1018 0.1804 0.5164; neighbours 1 P at 1.50 Å, 1 Fe at 1.89 Å
O ×1 at 0.9405 0.1731 0.2694; neighbours 1 P at 1.53 Å, 1 Fe at 2.02 Å, 1 Mn at 2.21 Å
O ×1 at 0.9930 0.4406 0.6241; neighbours 1 P at 1.53 Å, 1 Mn at 1.84 Å
O ×1 at 0.7452 0.0418 0.4535; neighbours 1 P at 1.57 Å, 1 Mn at 1.99 Å, 1 Fe at 2.17 Å
O ×1 at 0.7343 0.9673 0.9028; neighbours 1 P at 1.53 Å, 1 Fe at 2.09 Å, 1 Mn at 2.16 Å
O ×1 at 0.5420 0.8356 0.5835; neighbours 1 P at 1.57 Å, 1 Mn at 1.98 Å, 1 Fe at 2.17 Å
O ×1 at 0.8219 0.3921 0.0042; neighbours 1 P at 1.50 Å, 1 Fe at 1.88 Å
O ×1 at 0.4114 0.6859 0.2381; neighbours 1 P at 1.54 Å, 1 Fe at 2.03 Å, 1 Mn at 2.18 Å
O ×1 at 0.9171 0.6819 0.9317; neighbours 1 P at 1.56 Å, 2 Mn at 1.91–2.16 Å
O ×1 at 0.6138 0.1639 0.1794; neighbours 1 P at 1.49 Å, 1 Fe at 1.89 Å
O ×1 at 0.3748 0.8185 0.8154; neighbours 1 P at 1.52 Å, 1 Mn at 1.83 Å
O ×1 at 0.0904 0.3187 0.0574; neighbours 1 P at 1.53 Å, 1 Fe at 2.02 Å, 1 Mn at 2.13 Å
O ×1 at 0.5925 0.3236 0.7605; neighbours 1 P at 1.53 Å, 1 Fe at 2.01 Å, 1 Mn at 2.19 Å
O ×1 at 0.1814 0.6143 0.9920; neighbours 1 P at 1.53 Å, 1 Mn at 1.82 Å
O ×1 at 0.4462 0.1592 0.4123; neighbours 1 P at 1.56 Å, 1 Mn at 2.00 Å, 1 Fe at 2.12 Å
O ×1 at 0.2550 0.0126 0.0867; neighbours 1 P at 1.56 Å, 2 Mn at 1.95–2.19 Å
O ×1 at 0.2555 0.9671 0.5572; neighbours 1 P at 1.57 Å, 1 Mn at 2.00 Å, 1 Fe at 2.12 Å
O ×1 at 0.0141 0.5685 0.3894; neighbours 1 P at 1.49 Å, 1 Fe at 1.91 Å
O ×1 at 0.0713 0.8327 0.7442; neighbours 1 P at 1.56 Å, 2 Mn at 1.91–2.24 Å
O ×1 at 0.8912 0.8152 0.5025; neighbours 1 P at 1.51 Å, 1 Fe at 1.92 Å
O ×1 at 0.6974 0.6366 0.1141; neighbours 1 P at 1.51 Å, 1 Fe at 1.91 Å
O ×1 at 0.4935 0.4138 0.3061; neighbours 1 P at 1.51 Å, 1 Fe at 1.93 Å
Volume 140.7 Å³ per formula unit, formation energy -26.89 eV per formula unit

---

Relaxed crystal structures (±3 kJ/mol per atom)

### Ba2SrCa3Mg2Si4O16
Space group P1 (No. 1), 28 atoms in the conventional cell
Cell: a = 5.420 Å, b = 6.834 Å, c = 9.385 Å, α = 89.99 °, β = 89.97 °, γ = 90.00 °
Ba ×1 at 0.0014 0.4996 0.0009; neighbours 12 O at 2.75–3.14 Å
Ba ×1 at 0.4983 0.5003 0.4992; neighbours 12 O at 2.77–3.15 Å
Sr ×1 at 0.9979 0.8436 0.6675; neighbours 10 O at 2.33–3.00 Å
Ca ×1 at 0.5035 0.8405 0.1656; neighbours 10 O at 2.27–3.01 Å
Ca ×1 at 0.5003 0.1601 0.8345; neighbours 10 O at 2.27–3.04 Å
Ca ×1 at 0.9997 0.1597 0.3322; neighbours 10 O at 2.27–3.03 Å
Mg ×1 at 0.0001 0.0005 0.0016; neighbours 6 O at 2.04–2.08 Å
Mg ×1 at 0.5000 0.0009 0.4983; neighbours 6 O at 2.05–2.08 Å
Si ×1 at 0.0000 0.2714 0.6664; neighbours 4 O at 1.59–1.64 Å
Si ×1 at 0.5002 0.2743 0.1669; neighbours 4 O at 1.60–1.64 Å
Si ×1 at 0.5012 0.7258 0.8361; neighbours 4 O at 1.60–1.64 Å
Si ×1 at 0.9983 0.7268 0.3306; neighbours 4 O at 1.60–1.64 Å
O ×1 at 0.0029 0.5034 0.6664; neighbours 1 Si at 1.59 Å, 1 Sr at 2.33 Å, 3 Ba at 3.11–3.15 Å
O ×1 at 0.4981 0.5086 0.1667; neighbours 1 Si at 1.60 Å, 1 Ca at 2.27 Å, 3 Ba at 3.11–3.14 Å
O ×1 at 0.4991 0.4916 0.8347; neighbours 1 Si at 1.60 Å, 1 Ca at 2.27 Å, 3 Ba at 3.12–3.15 Å
O ×1 at 0.0010 0.4924 0.3319; neighbours 1 Si at 1.60 Å, 1 Ca at 2.27 Å, 3 Ba at 3.11–3.14 Å
O ×1 at 0.2056 0.1747 0.5589; neighbours 1 Si at 1.64 Å, 1 Mg at 2.07 Å, 2 Ca at 2.41–3.04 Å, 1 Sr at 2.72 Å, 1 Ba at 2.79 Å
O ×1 at 0.7068 0.1778 0.0603; neighbours 1 Si at 1.64 Å, 1 Mg at 2.07 Å, 3 Ca at 2.40–3.01 Å, 1 Ba at 2.77 Å
O ×1 at 0.7351 0.1775 0.6167; neighbours 1 Si at 1.64 Å, 1 Mg at 2.08 Å, 2 Ca at 2.41–3.03 Å, 1 Sr at 2.73 Å, 1 Ba at 2.78 Å
O ×1 at 0.2379 0.1753 0.1175; neighbours 1 Si at 1.64 Å, 1 Mg at 2.07 Å, 3 Ca at 2.39–3.01 Å, 1 Ba at 2.78 Å
O ×1 at 0.0569 0.1751 0.8233; neighbours 1 Si at 1.64 Å, 1 Mg at 2.08 Å, 2 Ca at 2.41–3.02 Å, 1 Sr at 2.72 Å, 1 Ba at 2.79 Å
O ×1 at 0.5583 0.1779 0.3233; neighbours 1 Si at 1.64 Å, 1 Mg at 2.06 Å, 3 Ca at 2.40–3.03 Å, 1 Ba at 2.77 Å
O ×1 at 0.2865 0.8239 0.9362; neighbours 1 Si at 1.64 Å, 1 Mg at 2.06 Å, 2 Ca at 2.46–2.74 Å, 1 Ba at 2.77 Å, 1 Sr at 2.97 Å
O ×1 at 0.7823 0.8232 0.4303; neighbours 1 Si at 1.64 Å, 1 Mg at 2.05 Å, 1 Sr at 2.52 Å, 2 Ca at 2.74–2.91 Å, 1 Ba at 2.77 Å
O ×1 at 0.7561 0.8220 0.8970; neighbours 1 Si at 1.63 Å, 1 Mg at 2.05 Å, 1 Sr at 2.52 Å, 1 Ba at 2.75 Å, 2 Ca at 2.76–2.87 Å
O ×1 at 0.2577 0.8257 0.3851; neighbours 1 Si at 1.64 Å, 1 Mg at 2.07 Å, 2 Ca at 2.45–2.72 Å, 1 Ba at 2.79 Å, 1 Sr at 3.00 Å
O ×1 at 0.4664 0.8239 0.6777; neighbours 1 Si at 1.64 Å, 1 Mg at 2.08 Å, 2 Sr at 2.54–2.89 Å, 1 Ca at 2.73 Å, 1 Ba at 2.78 Å
O ×1 at 0.9484 0.8237 0.1742; neighbours 1 Si at 1.63 Å, 1 Mg at 2.04 Å, 3 Ca at 2.42–3.01 Å, 1 Ba at 2.76 Å
Volume 347.6 Å³ per formula unit, formation energy -9172 kJ/mol

### Cs3Mo2Cl9
Space group P6_3/mmc (No. 194), 28 atoms in the conventional cell
Cell: a = 7.235 Å, c = 17.374 Å
Cs ×2 at 0.0000 0.0000 0.7500; neighbours 12 Cl at 3.49–3.62 Å
Cs ×4 at 0.6667 0.3333 0.5741; neighbours 12 Cl at 3.53–3.70 Å
Mo ×4 at 0.6667 0.3333 0.3269; neighbours 6 Cl at 2.40–2.48 Å, 1 Mo at 2.67 Å
Cl ×6 at 0.9990 0.4995 0.7500; neighbours 2 Mo at 2.48 Å, 4 Cs at 3.62–3.70 Å
Cl ×12 at 0.6473 0.8236 0.5944; neighbours 1 Mo at 2.40 Å, 4 Cs at 3.49–3.64 Å
Volume 393.8 Å³ per formula unit, formation energy -2310 kJ/mol
Same arrangement of atoms: Cs3W2Cl9, Cs3Mo2Br9, Cs3Ru2Cl9, Rb3Mo2Br9